## Relaxed crystal structure (calculated, from a machine-learned potential, ±0.03 eV/atom)

### CuSm2Se4O12
Space group P2_1/c (No. 14), 38 atoms in the conventional cell
Cell: a = 10.419 Å, b = 6.921 Å, c = 8.207 Å, β = 110.69 °
Sm ×4 at 0.9197 0.3321 0.2665; neighbours 10 O at 2.39–2.74 Å
Cu ×2 at 0.5000 0.5000 0.0000; neighbours 4 O at 1.91–1.95 Å
Se ×4 at 0.1903 0.1796 0.6342; neighbours 3 O at 1.67–1.72 Å
Se ×4 at 0.6367 0.3334 0.3775; neighbours 3 O at 1.68–1.72 Å
O ×4 at 0.9363 0.6491 0.4068; neighbours 1 Se at 1.72 Å, 3 Sm at 2.46–2.72 Å
O ×4 at 0.8495 0.8849 0.5745; neighbours 1 Se at 1.67 Å, 2 Sm at 2.46–2.74 Å
O ×4 at 0.1168 0.4871 0.2257; neighbours 1 Se at 1.70 Å, 2 Sm at 2.42–2.44 Å
O ×4 at 0.8031 0.2254 0.9739; neighbours 1 Se at 1.68 Å, 2 Sm at 2.39–2.45 Å
O ×4 at 0.6552 0.1160 0.6822; neighbours 1 Se at 1.72 Å, 1 Cu at 1.95 Å, 1 Sm at 2.62 Å
O ×4 at 0.5558 0.1180 0.3251; neighbours 1 Se at 1.69 Å, 1 Cu at 1.91 Å
Volume 276.8 Å³ per formula unit, formation energy -1.807 eV/atom

---

## Relaxed crystal structures

SrCuSe2O6
Space group C2/c (No. 15), 40 atoms in the conventional cell
Cell: a = 7.880 Å, b = 5.115 Å, c = 14.909 Å, β = 90.44 °
Sr ×4 at 0.5000 0.4487 0.2500
Cu ×4 at 0.5000 0.5000 0.5000
Se ×8 at 0.6444 0.0023 0.4059
O ×8 at 0.5465 0.7067 0.3954
O ×8 at 0.4733 0.2065 0.4176
O ×8 at 0.6951 0.9389 0.7999
Volume 150.2 Å³ per formula unit, formation energy -1.544 eV/atom

SrCuSe4O12
Space group P1 (No. 1), 18 atoms in the conventional cell
Cell: a = 5.138 Å, b = 5.781 Å, c = 10.018 Å, α = 73.23 °, β = 76.32 °, γ = 74.22 °
Sr ×1 at 0.6041 0.8002 0.5552
Cu ×1 at 0.5664 0.4038 0.9206
Se ×1 at 0.7874 0.8976 0.8755
Se ×1 at 0.0863 0.0122 0.3176
Se ×1 at 0.7885 0.5086 0.1627
Se ×1 at 0.2241 0.3645 0.7020
O ×1 at 0.0314 0.2880 0.8533
O ×1 at 0.5878 0.7498 0.8339
O ×1 at 0.9884 0.7744 0.3105
O ×1 at 0.5425 0.4488 0.1100
O ×1 at 0.1082 0.6488 0.6149
O ×1 at 0.5284 0.3802 0.7303
O ×1 at 0.0568 0.2334 0.1553
O ×1 at 0.4050 0.9572 0.3294
O ×1 at 0.5750 0.0509 0.9898
O ×1 at 0.8642 0.1530 0.4299
O ×1 at 0.9741 0.6545 0.0029
O ×1 at 0.2774 0.1699 0.6061
Volume 270.1 Å³ per formula unit, formation energy -1.133 eV/atom